# Crystal structures (computed, ±0.03 eV per atom)

MgV8O20
Space group Pm (No. 6), 29 atoms in the conventional cell
Cell: a = 9.814 Å, b = 3.576 Å, c = 10.291 Å, β = 90.45 °
Mg ×1; neighbours 6 O at 2.00–2.23 Å
V ×1; neighbours 5 O at 1.63–1.93 Å
V ×1; neighbours 5 O at 1.59–1.99 Å
V ×1; neighbours 6 O at 1.58–2.58 Å
V ×1; neighbours 5 O at 1.58–2.07 Å
V ×1; neighbours 5 O at 1.58–1.96 Å
V ×1; neighbours 5 O at 1.59–1.96 Å
V ×1; neighbours 5 O at 1.68–1.95 Å
V ×1; neighbours 5 O at 1.58–2.01 Å
O ×1; neighbours 1 V at 1.58 Å
O ×1; neighbours 3 V at 1.88–2.01 Å
O ×1; neighbours 3 V at 1.86–2.07 Å
O ×1; neighbours 1 V at 1.63 Å, 1 Mg at 2.00 Å
O ×1; neighbours 2 V at 1.80–1.98 Å, 2 Mg at 2.23 Å
O ×1; neighbours 2 V at 1.77 Å
O ×1; neighbours 1 V at 1.59 Å
O ×1; neighbours 3 V at 1.96–2.03 Å, 1 Mg at 2.02 Å
O ×1; neighbours 3 V at 1.87–1.95 Å
O ×1; neighbours 1 V at 1.68 Å, 2 Mg at 2.20 Å
O ×1; neighbours 2 V at 1.59–2.58 Å
O ×1; neighbours 3 V at 1.90–1.96 Å
O ×1; neighbours 3 V at 1.88–1.99 Å
O ×1; neighbours 1 V at 1.58 Å
O ×1; neighbours 2 V at 1.73–1.84 Å
O ×1; neighbours 2 V at 1.76–1.81 Å
O ×1; neighbours 1 V at 1.58 Å
O ×1; neighbours 3 V at 1.91–1.93 Å
O ×1; neighbours 3 V at 1.89–1.96 Å
O ×1; neighbours 1 V at 1.58 Å
Volume 361.1 Å³ per formula unit, formation energy -69.72 eV per formula unit

MgV2O4
Space group C2 (No. 5), 14 atoms in the conventional cell
Cell: a = 9.951 Å, b = 2.956 Å, c = 5.099 Å, β = 104.04 °
Mg ×2; neighbours 6 O at 2.03–2.12 Å
V ×4; neighbours 6 O at 1.93–2.10 Å
O ×4; neighbours 3 V at 1.93–2.03 Å, 1 Mg at 2.03 Å
O ×4; neighbours 3 V at 2.02–2.10 Å, 2 Mg at 2.12 Å
Volume 72.8 Å³ per formula unit, formation energy -18.79 eV per formula unit

Mg9V10O24
Space group P-1 (No. 2), 43 atoms in the conventional cell
Cell: a = 5.867 Å, b = 5.889 Å, c = 14.969 Å, α = 89.31 °, β = 89.88 °, γ = 60.17 °
Mg ×2; neighbours 4 O at 1.96–2.01 Å
Mg ×2; neighbours 4 O at 1.94–1.97 Å
Mg ×2; neighbours 4 O at 1.82–2.03 Å
Mg ×1; neighbours 6 O at 2.09–2.13 Å
Mg ×1; neighbours 6 O at 2.02–2.12 Å
Mg ×1; neighbours 6 O at 2.02–2.11 Å
V ×2; neighbours 6 O at 1.96–2.08 Å
V ×2; neighbours 6 O at 1.97–2.09 Å, 1 V at 2.87 Å
V ×1; neighbours 6 O at 2.01–2.02 Å
V ×2; neighbours 6 O at 1.98–2.06 Å, 1 V at 2.87 Å
V ×2; neighbours 6 O at 2.02–2.16 Å
V ×1; neighbours 6 O at 1.94–2.11 Å
O ×2; neighbours 1 Mg at 2.00 Å, 3 V at 2.00–2.07 Å
O ×2; neighbours 1 Mg at 2.01 Å, 3 V at 2.02–2.08 Å
O ×2; neighbours 1 Mg at 1.97 Å, 3 V at 1.98 Å
O ×2; neighbours 1 Mg at 2.01 Å, 3 V at 2.01–2.09 Å
O ×2; neighbours 1 Mg at 1.94 Å, 3 V at 2.01–2.05 Å
O ×2; neighbours 1 Mg at 1.94 Å, 3 V at 2.01–2.04 Å
O ×2; neighbours 1 Mg at 1.94 Å, 3 V at 2.00–2.05 Å
O ×2; neighbours 1 Mg at 1.82 Å, 3 V at 1.96 Å
O ×2; neighbours 3 Mg at 2.02–2.10 Å, 2 V at 2.05–2.16 Å
O ×2; neighbours 1 V at 1.94 Å, 3 Mg at 1.96–2.02 Å
O ×2; neighbours 3 Mg at 2.03–2.12 Å, 2 V at 2.07–2.11 Å
O ×2; neighbours 4 Mg at 1.99–2.13 Å, 1 V at 2.03 Å
Volume 448.7 Å³ per formula unit, formation energy -117.33 eV per formula unit

MgVW2O8
Space group P1 (No. 1), 12 atoms in the conventional cell
Cell: a = 4.893 Å, b = 5.428 Å, c = 5.777 Å, α = 73.78 °, β = 89.62 °, γ = 73.15 °
Mg ×1; neighbours 5 O at 1.95–2.28 Å
V ×1; neighbours 6 O at 2.01–2.20 Å
W ×1; neighbours 6 O at 1.75–2.21 Å
W ×1; neighbours 6 O at 1.76–2.13 Å
O ×1; neighbours 1 W at 1.75 Å, 1 Mg at 1.95 Å
O ×1; neighbours 1 W at 1.80 Å, 1 Mg at 2.15 Å, 1 V at 2.19 Å
O ×1; neighbours 2 W at 1.87–2.15 Å, 1 V at 2.01 Å
O ×1; neighbours 2 W at 2.00–2.21 Å, 1 Mg at 2.07 Å, 1 V at 2.18 Å
O ×1; neighbours 1 W at 1.79 Å, 1 V at 2.20 Å, 1 Mg at 2.28 Å
O ×1; neighbours 1 W at 1.76 Å, 1 Mg at 1.97 Å
O ×1; neighbours 2 W at 1.88–2.13 Å, 1 V at 2.01 Å
O ×1; neighbours 2 W at 1.91–2.12 Å, 1 V at 2.15 Å
Volume 140.5 Å³ per formula unit, formation energy -28.52 eV per formula unit

Mg2VWO6
Space group P2_1/c (No. 14), 20 atoms in the conventional cell
Cell: a = 5.115 Å, b = 5.283 Å, c = 9.052 Å, β = 124.16 °
Mg ×4; neighbours 6 O at 2.03–2.52 Å
V ×2; neighbours 6 O at 1.99–2.07 Å
W ×2; neighbours 6 O at 1.92–1.96 Å
O ×4; neighbours 1 W at 1.93 Å, 1 V at 2.05 Å, 2 Mg at 2.06–2.48 Å
O ×4; neighbours 1 W at 1.92 Å, 1 V at 1.99 Å, 2 Mg at 2.05–2.52 Å
O ×4; neighbours 1 W at 1.96 Å, 2 Mg at 2.03–2.11 Å, 1 V at 2.07 Å
Volume 101.2 Å³ per formula unit, formation energy -25.68 eV per formula unit

Mg2VWO6
Space group P1 (No. 1), 10 atoms in the conventional cell
Cell: a = 5.083 Å, b = 5.102 Å, c = 5.433 Å, α = 62.43 °, β = 62.42 °, γ = 60.58 °
Mg ×1; neighbours 6 O at 2.02–2.21 Å
Mg ×1; neighbours 6 O at 2.00–2.25 Å
V ×1; neighbours 6 O at 1.94–2.10 Å
W ×1; neighbours 6 O at 1.88–2.04 Å
O ×1; neighbours 1 W at 1.96 Å, 2 Mg at 2.02–2.19 Å, 1 V at 2.04 Å
O ×1; neighbours 1 W at 1.88 Å, 2 Mg at 2.05–2.25 Å, 1 V at 2.10 Å
O ×1; neighbours 1 W at 1.96 Å, 2 Mg at 2.02–2.18 Å, 1 V at 2.05 Å
O ×1; neighbours 1 W at 1.97 Å, 1 V at 2.03 Å, 2 Mg at 2.03–2.18 Å
O ×1; neighbours 1 V at 1.97 Å, 2 Mg at 2.00–2.15 Å, 1 W at 2.01 Å
O ×1; neighbours 1 V at 1.94 Å, 2 Mg at 2.01–2.21 Å, 1 W at 2.04 Å
Volume 103.6 Å³ per formula unit, formation energy -25.92 eV per formula unit